# Mn3CrO8 polymorphs (calculated, machine-learned potential, ±7 meV/atom)

A) P6_3mc, 119.6 Å³ per formula unit, energy above the lowest 0 meV/atom; a = 5.643 Å, c = 8.678 Å
   Mn (0.832, 0.664, 0.711): 6 O at 1.89–1.91 Å, 2 Mn at 2.80 Å
   Cr (0.667, 0.333, 0.991): 6 O at 1.87–1.95 Å
   O (0.832, 0.664, 0.100): 1 Cr at 1.87 Å, 2 Mn at 1.91 Å
   O (0.520, 0.480, 0.839): 2 Mn at 1.89 Å, 1 Cr at 1.95 Å
   O (0.667, 0.333, 0.599): 3 Mn at 1.89 Å
   O (0.000, 0.000, 0.819): 3 Mn at 1.89 Å

B) R-3m, 125.8 Å³ per formula unit, energy above the lowest 42 meV/atom; a = 5.725 Å, c = 13.293 Å
   Mn (0.833, 0.167, 0.667): 6 O at 1.90 Å
   Cr (0.667, 0.333, 0.333): 6 O at 1.91 Å
   O (0.000, 0.000, 0.738): 3 Mn at 1.91 Å
   O (0.834, 0.166, 0.405): 2 Mn at 1.90 Å, 1 Cr at 1.91 Å

C) R-3m, 129.8 Å³ per formula unit, energy above the lowest 62 meV/atom; a = 5.677 Å, c = 13.948 Å
   Mn (0.167, 0.333, 0.333): 6 O at 1.90 Å
   Cr (0.000, 0.000, 0.500): 6 O at 1.91 Å
   O (0.333, 0.667, 0.403): 3 Mn at 1.90 Å
   O (0.149, 0.297, 0.588): 2 Mn at 1.90 Å, 1 Cr at 1.91 Å

D) P4_332, 129.8 Å³ per formula unit, energy above the lowest 62 meV/atom; a = 8.037 Å
   Mn (0.625, 0.625, 0.125): 6 O at 1.90 Å
   Cr (0.625, 0.375, 0.875): 6 O at 1.91 Å
   O (0.610, 0.612, 0.889): 2 Mn at 1.90 Å, 1 Cr at 1.91 Å
   O (0.611, 0.111, 0.389): 3 Mn at 1.90 Å